Relaxed crystal structure (calculated, ±3 kJ/mol per atom)

Fe7Ti5O18
Space group P1 (No. 1), 30 atoms in the conventional cell
Cell: a = 5.489 Å, b = 7.448 Å, c = 8.759 Å, α = 113.00 °, β = 105.59 °, γ = 96.03 °
Ti ×1 at 0.2932 0.8518 0.9996; neighbours 6 O at 1.86–2.08 Å
Ti ×1 at 0.0372 0.4754 0.6682; neighbours 6 O at 1.86–2.17 Å
Ti ×1 at 0.7121 0.1496 0.9966; neighbours 6 O at 1.86–2.15 Å
Ti ×1 at 0.9605 0.5223 0.3347; neighbours 6 O at 1.86–2.12 Å
Ti ×1 at 0.3739 0.8129 0.3348; neighbours 6 O at 1.86–2.11 Å
Fe ×1 at 0.7078 0.6416 0.9973; neighbours 6 O at 2.03–2.21 Å
Fe ×1 at 0.6164 0.1902 0.6644; neighbours 6 O at 1.93–2.17 Å
Fe ×1 at 0.2950 0.3546 0.0022; neighbours 6 O at 2.03–2.20 Å
Fe ×1 at 0.3786 0.3103 0.3354; neighbours 6 O at 2.02–2.19 Å
Fe ×1 at 0.9528 0.0219 0.3285; neighbours 6 O at 2.03–2.20 Å
Fe ×1 at 0.0398 0.9829 0.6651; neighbours 6 O at 1.95–2.12 Å
Fe ×1 at 0.6233 0.6873 0.6706; neighbours 6 O at 2.02–2.23 Å
O ×1 at 0.3755 0.6402 0.7990; neighbours 2 Ti at 1.88–2.05 Å, 2 Fe at 2.07–2.15 Å
O ×1 at 0.9585 0.6901 0.8749; neighbours 2 Ti at 1.86–2.08 Å, 2 Fe at 2.04–2.19 Å
O ×1 at 0.5958 0.3379 0.8951; neighbours 3 Fe at 1.93–2.10 Å, 1 Ti at 2.01 Å
O ×1 at 0.7429 0.9898 0.7783; neighbours 1 Ti at 1.88 Å, 3 Fe at 2.02–2.17 Å
O ×1 at 0.0672 0.3345 0.4485; neighbours 2 Ti at 1.86–2.06 Å, 2 Fe at 2.08–2.19 Å
O ×1 at 0.0312 0.2841 0.7556; neighbours 1 Ti at 1.86 Å, 3 Fe at 2.08–2.14 Å
O ×1 at 0.2969 0.0334 0.8955; neighbours 2 Ti at 1.91–2.15 Å, 2 Fe at 1.99–2.20 Å
O ×1 at 0.6423 0.3892 0.5762; neighbours 3 Fe at 1.93–2.07 Å, 1 Ti at 2.03 Å
O ×1 at 0.2642 0.0190 0.5355; neighbours 3 Fe at 1.95–2.14 Å, 1 Ti at 2.11 Å
O ×1 at 0.7125 0.9740 0.4653; neighbours 1 Ti at 1.88 Å, 3 Fe at 2.09–2.12 Å
O ×1 at 0.3619 0.6231 0.4225; neighbours 2 Ti at 1.86–2.07 Å, 2 Fe at 2.09–2.17 Å
O ×1 at 0.6941 0.9603 0.0903; neighbours 2 Ti at 1.90–2.08 Å, 2 Fe at 2.03–2.21 Å
O ×1 at 0.9721 0.7049 0.2388; neighbours 2 Ti at 1.86–2.08 Å, 2 Fe at 2.06–2.20 Å
O ×1 at 0.2691 0.0052 0.2211; neighbours 2 Ti at 1.88–2.09 Å, 2 Fe at 2.03–2.18 Å
O ×1 at 0.9433 0.6847 0.5576; neighbours 2 Ti at 1.89–2.17 Å, 2 Fe at 1.99–2.23 Å
O ×1 at 0.4035 0.6664 0.1158; neighbours 2 Ti at 1.86–2.06 Å, 2 Fe at 2.08–2.18 Å
O ×1 at 0.0497 0.3062 0.1268; neighbours 2 Ti at 1.86–2.12 Å, 2 Fe at 2.03–2.18 Å
O ×1 at 0.6284 0.3560 0.2059; neighbours 2 Ti at 1.86–2.08 Å, 2 Fe at 2.08–2.18 Å
Volume 308.5 Å³ per formula unit, formation energy -7008 kJ/mol